# Relaxed crystal structures (calculated, from a machine-learned potential, ±5 kJ/mol per atom)

### Ba2Mn3AlO7
Space group P2 (No. 3), 13 atoms in the conventional cell
Cell: a = 4.004 Å, b = 4.042 Å, c = 11.002 Å, β = 97.19 °
Ba ×2 at 0.4366 0.0019 0.3078
Mn ×2 at 0.8914 0.5072 0.1389
Mn ×1 at 0.0000 0.5031 0.5000
Al ×1 at 0.5000 0.1252 0.0000
O ×1 at 0.0000 0.0039 0.5000
O ×2 at 0.3633 0.4322 0.1055
O ×2 at 0.8214 0.9889 0.1123
O ×2 at 0.9505 0.5037 0.3285
Volume 176.6 Å³ per formula unit, formation energy -3129 kJ/mol

---

### Ba2AlMo3O8
Space group Pm (No. 6), 14 atoms in the conventional cell
Cell: a = 4.028 Å, b = 11.338 Å, c = 4.030 Å, β = 95.34 °
Ba ×2 at 0.4997 0.3148 0.4856
Al ×1 at 0.4286 0.0000 0.4309
Mo ×2 at 0.9672 0.0953 0.9685
Mo ×1 at 0.0062 0.5000 0.9852
O ×2 at 0.5034 0.1182 0.1035
O ×2 at 0.1032 0.1188 0.5055
O ×1 at 0.0046 0.5000 0.4943
O ×2 at 0.9775 0.3340 0.0015
O ×1 at 0.4918 0.5000 0.9931
Volume 183.3 Å³ per formula unit, formation energy -3070 kJ/mol

---

### Ba3AlN3
Space group P6_3/m (No. 176), 14 atoms in the conventional cell
Cell: a = 7.996 Å, c = 5.675 Å
Ba ×6 at 0.9272 0.6373 0.2500
Al ×2 at 0.6667 0.3333 0.7500
N ×6 at 0.8829 0.5770 0.7500
Volume 157.1 Å³ per formula unit, formation energy -550 kJ/mol
Same arrangement of atoms: Sr3CoN3, Sr3MnN3, Sr3BN3, Sr3TiN3

---

### Ba3Al2N4
Space group Pnna (No. 52), 36 atoms in the conventional cell
Cell: a = 6.174 Å, b = 10.180 Å, c = 10.005 Å
Ba ×4 at 0.2500 0.5000 0.4065
Ba ×8 at 0.1170 0.8440 0.4143
Al ×4 at 0.2500 0.0000 0.7689
Al ×4 at 0.8280 0.2500 0.2500
N ×8 at 0.8561 0.8545 0.1318
N ×8 at 0.5328 0.9016 0.3276
Volume 157.2 Å³ per formula unit, formation energy -943 kJ/mol

---

### BaAlSi5N7O2
Space group P1 (No. 1), 16 atoms in the conventional cell
Cell: a = 4.878 Å, b = 6.756 Å, c = 6.795 Å, α = 74.45 °, β = 69.74 °, γ = 69.09 °
Ba ×1 at 0.1921 0.0249 0.9941
Al ×1 at 0.8210 0.5335 0.1477
Si ×1 at 0.3208 0.3352 0.3348
Si ×1 at 0.9921 0.6567 0.6579
Si ×1 at 0.5045 0.4638 0.8548
Si ×1 at 0.8158 0.1429 0.5368
Si ×1 at 0.4883 0.8582 0.4758
N ×1 at 0.2383 0.4479 0.0986
N ×1 at 0.7728 0.5544 0.8875
N ×1 at 0.2149 0.1010 0.4507
N ×1 at 0.7734 0.8941 0.5465
N ×1 at 0.6868 0.3029 0.3218
N ×1 at 0.3167 0.6834 0.6822
N ×1 at 0.6383 0.2220 0.7751
O ×1 at 0.0680 0.5003 0.4908
O ×1 at 0.6146 0.7788 0.2446
Volume 193.6 Å³ per formula unit, formation energy -2746 kJ/mol

---

### BaAlSi5N7O2
Space group Pc (No. 7), 32 atoms in the conventional cell
Cell: a = 6.427 Å, b = 6.698 Å, c = 9.321 Å, β = 104.36 °
Ba ×2 at 0.8072 0.1520 0.0810
Al ×2 at 0.6185 0.4707 0.7551
Si ×2 at 0.1360 0.3418 0.8094
Si ×2 at 0.0748 0.3045 0.4444
Si ×2 at 0.1964 0.0568 0.9485
Si ×2 at 0.4675 0.9983 0.2442
Si ×2 at 0.4260 0.7149 0.9178
N ×2 at 0.0932 0.2336 0.6314
N ×2 at 0.2058 0.9681 0.1300
N ×2 at 0.6013 0.3367 0.5851
N ×2 at 0.4391 0.9960 0.9236
N ×2 at 0.5213 0.7446 0.7509
N ×2 at 0.9380 0.4959 0.3404
N ×2 at 0.6450 0.1784 0.7138
O ×2 at 0.3911 0.5612 0.3537
O ×2 at 0.9807 0.0839 0.3707
Volume 194.4 Å³ per formula unit, formation energy -1499 kJ/mol

---

### BaAl2Si3N4O4
Space group Cmc2_1 (No. 36), 56 atoms in the conventional cell
Cell: a = 5.713 Å, b = 13.464 Å, c = 9.480 Å
Ba ×4 at 0.5000 0.0168 0.0013
Al ×4 at 0.0000 0.0265 0.7549
Al ×4 at 0.0000 0.2125 0.5387
Si ×4 at 0.0000 0.2019 0.9862
Si ×8 at 0.2554 0.3268 0.7617
N ×4 at 0.0000 0.2922 0.8513
N ×4 at 0.5000 0.2872 0.8455
N ×8 at 0.2535 0.2895 0.5890
O ×8 at 0.2487 0.4501 0.7602
O ×4 at 0.0000 0.0930 0.9114
O ×4 at 0.0000 0.0926 0.6016
Volume 182.3 Å³ per formula unit, formation energy -3195 kJ/mol

---

### BaSm5Al3Si9N20O
Space group P1 (No. 1), 39 atoms in the conventional cell
Cell: a = 6.123 Å, b = 9.470 Å, c = 9.474 Å, α = 60.05 °, β = 89.89 °, γ = 89.78 °
Ba ×1 at 0.0017 0.9965 0.0081
Sm ×1 at 0.4961 0.3354 0.3354
Sm ×1 at 0.5023 0.6641 0.6682
Sm ×1 at 0.5012 0.2484 0.7515
Sm ×1 at 0.4970 0.7502 0.0011
Sm ×1 at 0.5014 0.0003 0.2496
Al ×1 at 0.2561 0.0087 0.6060
Al ×1 at 0.2555 0.6052 0.3878
Al ×1 at 0.7422 0.3936 0.9925
Si ×1 at 0.9915 0.2855 0.5310
Si ×1 at 0.9955 0.5311 0.1832
Si ×1 at 0.9865 0.1811 0.2848
Si ×1 at 0.0088 0.8186 0.4669
Si ×1 at 0.0028 0.4688 0.7146
Si ×1 at 0.0127 0.7151 0.8185
Si ×1 at 0.2482 0.3919 0.0081
Si ×1 at 0.7501 0.6076 0.4000
Si ×1 at 0.7496 0.9914 0.6091
N ×1 at 0.5142 0.0028 0.5080
N ×1 at 0.5145 0.5074 0.4883
N ×1 at 0.4841 0.4932 0.9940
N ×1 at 0.2489 0.2140 0.5766
N ×1 at 0.2498 0.5773 0.2122
N ×1 at 0.2421 0.2220 0.1998
N ×1 at 0.7561 0.7774 0.4208
N ×1 at 0.7479 0.4227 0.7885
N ×1 at 0.7568 0.7995 0.7791
N ×1 at 0.9914 0.4806 0.5193
N ×1 at 0.0020 0.5193 0.9997
N ×1 at 0.9917 0.9998 0.4813
N ×1 at 0.7899 0.1511 0.6462
N ×1 at 0.7909 0.6453 0.2021
N ×1 at 0.7893 0.1854 0.1595
N ×1 at 0.2120 0.8142 0.3493
N ×1 at 0.2081 0.3549 0.8470
N ×1 at 0.2124 0.8393 0.8135
N ×1 at 0.9197 0.3330 0.3323
N ×1 at 0.0779 0.6673 0.6661
O ×1 at 0.5010 0.0000 0.9999
Volume 476.0 Å³ per formula unit, formation energy -5847 kJ/mol